## Relaxed crystal structures (computed, ±5 kJ/mol per atom)

Sr2Pb3P3O13
Space group P2_1/m (No. 11), 42 atoms in the conventional cell
Cell: a = 9.674 Å, b = 7.279 Å, c = 9.703 Å, β = 119.51 °
Sr ×4 at 0.3308 0.5039 0.6641; neighbours 9 O at 2.52–2.90 Å
P ×2 at 0.9661 0.7500 0.5905; neighbours 4 O at 1.52–1.55 Å
P ×2 at 0.6242 0.7500 0.0284; neighbours 4 O at 1.52–1.56 Å
P ×2 at 0.4092 0.7500 0.3746; neighbours 4 O at 1.52–1.55 Å
Pb ×2 at 0.7699 0.7500 0.7627; neighbours 6 O at 2.35–2.65 Å
Pb ×2 at 0.0019 0.7500 0.2363; neighbours 7 O at 2.48–2.96 Å
Pb ×2 at 0.2534 0.7500 0.0124; neighbours 7 O at 2.13–3.05 Å
O ×2 at 0.5043 0.7500 0.8529; neighbours 1 P at 1.52 Å, 2 Sr at 2.52 Å
O ×2 at 0.3396 0.7500 0.4852; neighbours 1 P at 1.52 Å, 2 Sr at 2.53 Å, 1 Pb at 2.96 Å
O ×2 at 0.1453 0.7500 0.6589; neighbours 1 P at 1.52 Å, 2 Sr at 2.52 Å, 1 Pb at 3.05 Å
O ×2 at 0.8783 0.7500 0.4075; neighbours 1 P at 1.55 Å, 1 Pb at 2.48 Å, 2 Sr at 2.57 Å
O ×2 at 0.5361 0.7500 0.1262; neighbours 1 P at 1.56 Å, 1 Pb at 2.39 Å, 2 Sr at 2.58 Å
O ×2 at 0.5920 0.7500 0.4675; neighbours 1 P at 1.54 Å, 1 Pb at 2.51 Å, 2 Sr at 2.56 Å
O ×2 at 0.0228 0.7500 0.9902; neighbours 3 Pb at 2.13–2.49 Å
O ×4 at 0.9080 0.5792 0.6430; neighbours 1 P at 1.55 Å, 2 Pb at 2.49–2.62 Å, 1 Sr at 2.79 Å
O ×4 at 0.7342 0.5795 0.0808; neighbours 1 P at 1.55 Å, 2 Pb at 2.58 Å, 1 Sr at 2.90 Å
O ×4 at 0.3551 0.5806 0.2632; neighbours 1 P at 1.55 Å, 2 Pb at 2.46–2.65 Å, 1 Sr at 2.83 Å
Volume 297.3 Å³ per formula unit, formation energy -4952 kJ/mol

---

LiMnP2O7
Space group P2_1/c (No. 14), 44 atoms in the conventional cell
Cell: a = 6.868 Å, b = 8.211 Å, c = 9.684 Å, β = 113.08 °
Li ×4 at 0.1754 0.6353 0.2478; neighbours 4 O at 1.91–2.03 Å
Mn ×4 at 0.7767 0.4987 0.2502; neighbours 6 O at 1.90–2.15 Å
P ×4 at 0.8009 0.8177 0.0493; neighbours 4 O at 1.50–1.60 Å
P ×4 at 0.3900 0.7099 0.0517; neighbours 4 O at 1.49–1.60 Å
O ×4 at 0.8843 0.8454 0.6163; neighbours 1 P at 1.50 Å, 1 Li at 1.91 Å, 1 Mn at 2.15 Å
O ×4 at 0.9160 0.9609 0.1491; neighbours 1 P at 1.53 Å, 1 Mn at 1.97 Å, 1 Li at 1.98 Å
O ×4 at 0.5097 0.4452 0.8651; neighbours 1 P at 1.52 Å, 1 Mn at 1.90 Å
O ×4 at 0.7854 0.6645 0.3899; neighbours 1 P at 1.51 Å, 1 Mn at 1.90 Å
O ×4 at 0.4337 0.1670 0.9544; neighbours 2 P at 1.60 Å
O ×4 at 0.7260 0.2985 0.3690; neighbours 1 P at 1.49 Å, 1 Li at 2.03 Å, 1 Mn at 2.11 Å
O ×4 at 0.2443 0.6767 0.8890; neighbours 1 P at 1.52 Å, 1 Mn at 1.94 Å, 1 Li at 1.99 Å
Volume 125.6 Å³ per formula unit, formation energy -2613 kJ/mol

---

Mg4LaY
Space group F-43m (No. 216), 24 atoms in the conventional cell
Cell: a = 8.632 Å
La ×4 at 0.0000 0.0000 0.0000; neighbours 12 Mg at 3.58 Å, 4 Y at 3.74 Å
Y ×4 at 0.2500 0.7500 0.2500; neighbours 12 Mg at 3.58 Å, 4 La at 3.74 Å
Mg ×16 at 0.1248 0.1248 0.3752; neighbours 6 Mg at 3.05 Å, 3 Y at 3.58 Å, 3 La at 3.58 Å
Volume 160.8 Å³ per formula unit, formation energy -71 kJ/mol
Same arrangement of atoms: ScCu4Sn, HoPt4In, HfZrV4, SmErMn4

---

## Relaxed crystal structure (±0.05 eV per atom)

### SrGaGe
Space group P-6m2 (No. 187), 3 atoms in the conventional cell
Cell: a = 4.259 Å, c = 4.647 Å
Sr ×1 at 0.3333 0.6667 0.0000; neighbours 6 Ge at 3.38 Å, 6 Ga at 3.38 Å, 8 Sr at 4.26–4.65 Å
Ga ×1 at 0.6667 0.3333 0.5000; neighbours 3 Ge at 2.46 Å, 6 Sr at 3.38 Å
Ge ×1 at 0.0000 0.0000 0.5000; neighbours 3 Ga at 2.46 Å, 6 Sr at 3.38 Å
Volume 73.0 Å³ per formula unit, formation energy -1.70 eV per formula unit
Same arrangement of atoms: SrNiSi, EuAlSi, BaGaGe, BaCuGe